Relaxed crystal structure (computed, from a machine-learned potential, ±0.03 eV per atom)

### Mo2WTe4S2
Space group P3m1 (No. 156), 9 atoms in the conventional cell
Cell: a = 3.383 Å, c = 29.933 Å
Te ×1; neighbours 3 W at 2.70 Å
Te ×1; neighbours 3 Mo at 2.69 Å
Te ×1; neighbours 3 Mo at 2.69 Å
Te ×1; neighbours 3 W at 2.70 Å
Mo ×1; neighbours 6 S at 2.46 Å
Mo ×1; neighbours 6 Te at 2.69 Å, 6 Mo at 3.38 Å
W ×1; neighbours 6 Te at 2.70 Å, 6 W at 3.38 Å
S ×1; neighbours 3 Mo at 2.46 Å
S ×1; neighbours 3 Mo at 2.46 Å
Volume 296.7 Å³ per formula unit, formation energy -3.40 eV per formula unit
Same arrangement of atoms: Mo2WTe4Se2